# Crystal structures (calculated, ±1.2 kcal/mol per atom)

### Mg2Mn3WS8
Space group R-3m (No. 166), 42 atoms in the conventional cell
Cell: a = 7.284 Å, c = 18.316 Å
Mg ×6 at 0.0000 0.0000 0.8639
Mn ×9 at 0.5000 0.0000 0.0000
W ×3 at 0.6667 0.3333 0.8333
S ×6 at 0.0000 0.0000 0.7334
S ×18 at 0.5134 0.0268 0.7545
Volume 280.5 Å³ per formula unit, formation energy −316 kcal/mol

### Nd2Zn17
Space group P6_3/mmc (No. 194), 38 atoms in the conventional cell
Cell: a = 8.989 Å, c = 8.790 Å
Nd ×2 at 0.0000 0.0000 0.2500
Nd ×2 at 0.3333 0.6667 0.7500
Zn ×4 at 0.3333 0.6667 0.3978
Zn ×6 at 0.5000 0.5000 0.5000
Zn ×12 at 0.3296 0.3701 0.2500
Zn ×12 at 0.1624 0.8376 0.5197
Volume 307.6 Å³ per formula unit, formation energy −120 kcal/mol

### Rb2HgVF6
Space group I4/mmm (No. 139), 20 atoms in the conventional cell
Cell: a = 6.620 Å, c = 9.202 Å
Rb ×4 at 0.0000 0.5000 0.2500
V ×2 at 0.0000 0.0000 0.0000
Hg ×2 at 0.0000 0.0000 0.5000
F ×4 at 0.0000 0.0000 0.1955
F ×8 at 0.8015 0.8015 0.0000
Volume 201.7 Å³ per formula unit, formation energy −610 kcal/mol